Crystal structure (computed, ±0.03 eV per atom)

### Li3Cr3P4O16
Space group P1 (No. 1), 78 atoms in the conventional cell
Cell: a = 7.786 Å, b = 8.635 Å, c = 12.851 Å, α = 86.38 °, β = 89.79 °, γ = 89.97 °
Li: neighbours 5 O at 1.80–2.19 Å
Cr: neighbours 5 to 6 O at 1.87–2.14 Å
P: neighbours 4 O at 1.47–1.60 Å
O: neighbours 1 P at 1.47–1.60 Å, 0 to 2 Cr at 1.87–2.14 Å, 0 to 2 Li at 1.80–2.19 Å
Volume 287.4 Å³ per formula unit, formation energy -65.55 eV per formula unit